Relaxed crystal structures (computed, machine-learned potential, ±0.03 eV per atom)

### BaCaI4
Space group C2/c (No. 15), 24 atoms in the conventional cell
Cell: a = 10.122 Å, b = 16.362 Å, c = 7.861 Å, β = 127.94 °
Ba ×4 at 0.5000 0.6358 0.2500; neighbours 8 I at 3.41–3.69 Å
Ca ×4 at 0.0000 0.4216 0.7500; neighbours 6 I at 3.05–3.21 Å
I ×8 at 0.2562 0.5336 0.7421; neighbours 2 Ca at 3.14–3.21 Å, 2 Ba at 3.57–3.69 Å
I ×8 at 0.3547 0.7849 0.8531; neighbours 1 Ca at 3.05 Å, 2 Ba at 3.41–3.49 Å
Volume 256.7 Å³ per formula unit, formation energy -11.67 eV per formula unit

### BaCaI4
Space group C2/c (No. 15), 24 atoms in the conventional cell
Cell: a = 10.270 Å, b = 14.809 Å, c = 7.578 Å, β = 123.92 °
Ba ×4 at 0.5000 0.1357 0.2500; neighbours 8 I at 3.49–3.55 Å
Ca ×4 at 0.0000 0.0010 0.7500; neighbours 8 I at 3.26–3.35 Å
I ×8 at 0.2065 0.4384 0.2782; neighbours 2 Ca at 3.26 Å, 2 Ba at 3.50–3.55 Å
I ×8 at 0.6120 0.3266 0.5828; neighbours 2 Ca at 3.31–3.35 Å, 2 Ba at 3.49–3.53 Å
Volume 239.1 Å³ per formula unit, formation energy -11.48 eV per formula unit